# Crystal structures (calculated, from a machine-learned potential, ±5 kJ/mol per atom)

### La3NbSiS5O24
Space group P1 (No. 1), 102 atoms in the conventional cell
Cell: a = 8.907 Å, b = 9.143 Å, c = 23.128 Å, α = 88.65 °, β = 88.01 °, γ = 61.05 °
La: neighbours 6 to 9 O at 2.14–3.26 Å
Nb: neighbours 6 O at 1.78–2.15 Å
Si: neighbours 4 O at 1.57–1.74 Å
S: neighbours 4 O at 1.43–1.53 Å
O: neighbours 0 to 1 Si at 1.57–1.74 Å, 0 to 2 La at 2.14–3.26 Å, 0 to 1 S at 1.43–1.53 Å, 0 to 1 Nb at 1.78–2.15 Å
Volume 549.0 Å³ per formula unit, formation energy -7841 kJ/mol

### ZrFe4P2
Space group P4_2/mnm (No. 136), 14 atoms in the conventional cell
Cell: a = 6.889 Å, c = 3.646 Å
Zr ×2 at 0.5000 0.5000 0.0000; neighbours 6 P at 2.77 Å, 12 Fe at 3.04 Å, 2 Zr at 3.65 Å
Fe ×8 at 0.5880 0.1588 0.5000; neighbours 3 P at 2.26–2.30 Å, 6 Fe at 2.47–2.54 Å, 3 Zr at 3.04 Å
P ×4 at 0.7155 0.7155 0.5000; neighbours 6 Fe at 2.26–2.30 Å, 3 Zr at 2.77 Å
Volume 86.5 Å³ per formula unit, formation energy -455 kJ/mol
Same arrangement of atoms: TmNi4P2, ZrNi4P2, DyNi4As2, SmRe4Si2

### Pr4Rh
Space group Fd-3m (No. 227), 40 atoms in the conventional cell, origin choice 2
Cell: a = 10.918 Å
Pr ×32 at 0.7636 0.7636 0.7636; neighbours 1 Rh at 2.62 Å, 12 Pr at 3.44–4.28 Å
Rh ×8 at 0.3750 0.8750 0.8750; neighbours 4 Pr at 2.62 Å
Volume 162.7 Å³ per formula unit, formation energy 43 kJ/mol
Same arrangement of atoms: Pu4Rh, Lu4Rh, Sm4Ru, Th4Ir

### AgIn2Te3Br
Space group P4/mmm (No. 123), 7 atoms in the conventional cell
Cell: a = 4.216 Å, c = 11.406 Å
In ×2 at 0.0000 0.0000 0.7373; neighbours 1 Br at 2.71 Å, 5 Te at 2.99 Å
Ag ×1 at 0.5000 0.5000 0.0000; neighbours 6 Te at 2.78–2.98 Å
Te ×2 at 0.5000 0.5000 0.7559; neighbours 1 Ag at 2.78 Å, 4 In at 2.99 Å
Te ×1 at 0.0000 0.0000 0.0000; neighbours 4 Ag at 2.98 Å, 2 In at 3.00 Å
Br ×1 at 0.0000 0.0000 0.5000; neighbours 2 In at 2.71 Å
Volume 202.8 Å³ per formula unit, formation energy -215 kJ/mol

### NaAlF4
Space group Cmcm (No. 63), 24 atoms in the conventional cell
Cell: a = 3.603 Å, b = 14.870 Å, c = 5.231 Å
Na ×4 at 0.5000 0.8046 0.7500; neighbours 6 F at 2.30–2.36 Å
Al ×4 at 0.5000 0.5850 0.7500; neighbours 6 F at 1.77–1.82 Å
F ×8 at 0.5000 0.6698 0.5133; neighbours 1 Al at 1.77 Å, 3 Na at 2.30–2.36 Å
F ×4 at 0.0000 0.0000 0.0000; neighbours 2 Al at 1.82 Å
F ×4 at 0.0000 0.5808 0.7500; neighbours 2 Al at 1.80 Å
Volume 70.1 Å³ per formula unit, formation energy -2120 kJ/mol

### Na2H4Te2O7
Space group P-1 (No. 2), 30 atoms in the conventional cell
Cell: a = 5.564 Å, b = 6.128 Å, c = 11.584 Å, α = 93.14 °, β = 92.22 °, γ = 102.50 °
Na ×2 at 0.3985 0.7235 0.9495; neighbours 5 O at 2.34–2.38 Å
Na ×2 at 0.8950 0.7171 0.4329; neighbours 6 O at 2.32–2.53 Å
Te ×2 at 0.9575 0.9335 0.1387; neighbours 3 O at 1.85–1.92 Å
Te ×2 at 0.5443 0.9877 0.6365; neighbours 4 O at 1.84–2.14 Å
H ×2 at 0.4090 0.6077 0.1891; neighbours 1 O at 0.98 Å
H ×2 at 0.8038 0.5857 0.8638; neighbours 1 O at 0.98 Å
H ×2 at 0.9476 0.6582 0.6857; neighbours 1 O at 0.98 Å
H ×2 at 0.2753 0.5322 0.3610; neighbours 1 O at 0.98 Å
O ×2 at 0.7643 0.9977 0.9478; neighbours 1 Te at 1.86 Å, 2 Na at 2.34–2.38 Å
O ×2 at 0.2712 0.9482 0.4974; neighbours 2 Te at 1.90–2.14 Å, 2 Na at 2.33–2.53 Å
O ×2 at 0.1206 0.8942 0.2825; neighbours 2 Te at 1.92–2.02 Å, 1 Na at 2.36 Å
O ×2 at 0.0850 0.7813 0.8216; neighbours 1 Te at 1.85 Å, 1 Na at 2.34 Å
O ×2 at 0.5377 0.7440 0.3223; neighbours 1 Te at 1.84 Å, 1 Na at 2.36 Å
O ×2 at 0.8668 0.5761 0.6145; neighbours 2 H at 0.98 Å, 2 Na at 2.32–2.50 Å
O ×2 at 0.3485 0.5164 0.1171; neighbours 2 H at 0.98 Å, 2 Na at 2.37 Å
Volume 192.2 Å³ per formula unit, formation energy -1981 kJ/mol

### BaFe2P2
Space group I4/mmm (No. 139), 10 atoms in the conventional cell
Cell: a = 3.824 Å, c = 12.256 Å
Ba ×2 at 0.5000 0.5000 0.5000; neighbours 8 P at 3.32 Å, 8 Fe at 3.61 Å, 4 Ba at 3.82 Å
Fe ×4 at 0.5000 0.0000 0.7500; neighbours 4 P at 2.23 Å, 4 Fe at 2.70 Å, 4 Ba at 3.61 Å
P ×4 at 0.0000 0.0000 0.6566; neighbours 4 Fe at 2.23 Å, 4 Ba at 3.32 Å
Volume 89.6 Å³ per formula unit, formation energy -401 kJ/mol
Same arrangement of atoms: KIr2P2, BaRh2P2, KRu2As2

### Pr8Rh17Sb14
Space group I4cm (No. 108), 156 atoms in the conventional cell
Cell: a = 12.271 Å, c = 20.919 Å
Pr ×8 at 0.2315 0.7315 0.1784; neighbours 10 Rh at 3.01–3.96 Å, 7 Sb at 3.23–4.04 Å, 4 Pr at 4.02–4.66 Å
Pr ×4 at 0.0000 0.0000 0.1732; neighbours 9 Sb at 3.31–4.23 Å, 9 Rh at 3.44–3.58 Å, 4 Pr at 4.35 Å
Pr ×4 at 0.5000 0.0000 0.1728; neighbours 10 Rh at 3.21–3.61 Å, 6 Sb at 3.32–3.39 Å, 4 Pr at 4.02–4.66 Å
Pr ×16 at 0.0078 0.2467 0.4247; neighbours 8 Sb at 3.19–4.02 Å, 9 Rh at 3.22–4.01 Å, 4 Pr at 4.26–4.53 Å
Sb ×16 at 0.2500 0.9861 0.2326; neighbours 5 Rh at 2.56–2.66 Å, 5 Pr at 3.23–4.02 Å
Sb ×16 at 0.1601 0.1067 0.0569; neighbours 5 Rh at 2.58–2.69 Å, 4 Pr at 3.20–3.85 Å
Sb ×4 at 0.0000 0.0000 0.3757; neighbours 5 Rh at 2.64 Å, 5 Pr at 3.20–4.23 Å
Sb ×8 at 0.5851 0.0851 0.0272; neighbours 5 Rh at 2.56–2.61 Å, 1 Sb at 2.95 Å, 3 Pr at 3.19–3.39 Å
Sb ×4 at 0.5000 0.0000 0.3775; neighbours 4 Rh at 2.64–2.66 Å, 4 Pr at 3.26 Å
Sb ×8 at 0.2416 0.7416 0.3711; neighbours 5 Rh at 2.55–2.63 Å, 5 Pr at 3.26–4.04 Å
Rh ×16 at 0.0526 0.2648 0.1128; neighbours 4 Sb at 2.56–2.62 Å, 3 Rh at 2.92–3.30 Å, 5 Pr at 3.01–4.01 Å
Rh ×8 at 0.1189 0.6189 0.2975; neighbours 4 Sb at 2.63–2.66 Å, 4 Rh at 3.04–3.08 Å, 4 Pr at 3.17–3.50 Å
Rh ×8 at 0.1224 0.6224 0.0453; neighbours 4 Sb at 2.61–2.69 Å, 3 Rh at 2.85–2.92 Å, 4 Pr at 3.30–3.41 Å
Rh ×8 at 0.2263 0.7263 0.4924; neighbours 4 Sb at 2.55–2.58 Å, 3 Rh at 2.85–3.30 Å, 5 Pr at 3.22–3.96 Å
Rh ×16 at 0.1303 0.1173 0.3018; neighbours 4 Sb at 2.61–2.65 Å, 4 Rh at 3.04–3.13 Å, 4 Pr at 3.32–3.44 Å
Rh ×8 at 0.6276 0.1276 0.3088; neighbours 4 Sb at 2.60–2.64 Å, 4 Rh at 3.04–3.13 Å, 4 Pr at 3.23–3.66 Å
Rh ×4 at 0.0000 0.0000 0.0019; neighbours 5 Sb at 2.63 Å, 5 Pr at 3.43–3.58 Å
Volume 787.5 Å³ per formula unit, formation energy -3463 kJ/mol

# Sr2LaNbO6 polymorphs (±1.5 kcal/mol)

1) Fm-3m, 157.5 Å³ per formula unit, relative energy 23.7 kcal/mol; a = 8.572 Å
   Sr (0.750, 0.250, 0.750): 12 O at 3.04 Å
   La (0.000, 0.500, 0.000): 6 O at 2.31 Å
   Nb (0.500, 0.500, 0.000): 6 O at 1.97 Å
   O (0.230, 0.000, 0.000): 1 Nb at 1.97 Å, 1 La at 2.31 Å, 4 Sr at 3.04 Å
2) Pn-3, 151.6 Å³ per formula unit, relative energy 0.0 kcal/mol; a = 8.463 Å; origin choice 2
   Sr (0.250, 0.250, 0.250): 12 O at 2.99 Å
   Sr (0.750, 0.750, 0.250): 8 O at 2.49–3.10 Å
   La (0.500, 0.500, 0.500): 6 O at 2.37 Å
   Nb (0.000, 0.000, 0.000): 6 O at 1.99 Å
   O (0.962, 0.048, 0.227): 1 Nb at 1.99 Å, 1 La at 2.37 Å, 3 Sr at 2.49–3.10 Å

# MgLa2NbO6 polymorphs (±6 kJ/mol)

a) P2_1/c, 126.9 Å³ per formula unit, relative energy 0.0 kJ/mol
   La: 10 O at 2.40–3.31 Å
   Mg: 6 O at 2.06–2.09 Å
   Nb: 6 O at 2.03–2.06 Å
   O: 1 Nb at 2.06 Å, 1 Mg at 2.08 Å, 3 La at 2.43–2.81 Å
   O: 1 Nb at 2.03 Å, 1 Mg at 2.09 Å, 3 La at 2.45–2.74 Å
   O: 1 Nb at 2.04 Å, 1 Mg at 2.06 Å, 4 La at 2.40–3.31 Å

b) Fm-3m, 124.1 Å³ per formula unit, relative energy 129.0 kJ/mol
   La: 12 O at 2.80 Å
   Mg: 6 O at 1.97 Å
   Nb: 6 O at 1.98 Å
   O: 1 Mg at 1.97 Å, 1 Nb at 1.98 Å, 4 La at 2.80 Å

# Na3LaNbSi2PO12 polymorphs (±7 meV/atom)

1) P1, 266.1 Å³ per formula unit, relative energy 3 meV/atom
   Na: 4 to 8 O at 2.19–2.94 Å
   La: 7 O at 2.23–3.35 Å
   Nb: 6 O at 1.91–2.07 Å
   Si: 4 O at 1.58–1.72 Å
   P: 4 O at 1.49–1.58 Å
   O: 0 to 1 P at 1.49–1.58 Å, 0 to 3 Na at 2.19–2.94 Å, 0 to 1 La at 2.23–3.35 Å, 0 to 1 Si at 1.58–1.72 Å, 0 to 1 Nb at 1.91–2.07 Å

2) Cc, 262.9 Å³ per formula unit, relative energy 0 meV/atom
   Na: 4 to 7 O at 2.19–3.02 Å
   La: 7 to 8 O at 2.21–3.34 Å
   Nb: 6 O at 1.90–2.19 Å
   Si: 4 O at 1.57–1.72 Å
   P: 4 O at 1.49–1.58 Å
   O: 0 to 1 Si at 1.57–1.72 Å, 0 to 1 Nb at 1.90–2.19 Å, 0 to 3 Na at 2.19–3.02 Å, 0 to 2 La at 2.21–3.34 Å, 0 to 1 P at 1.49–1.58 Å